## Crystal structures (computed, machine-learned potential, ±0.05 eV per atom)

### Li2MnVP2O8F2
Space group P1 (No. 1), 48 atoms in the conventional cell
Cell: a = 5.085 Å, b = 10.227 Å, c = 10.253 Å, α = 78.27 °, β = 83.28 °, γ = 80.60 °
Li ×1 at 0.9944 0.9133 0.7323
Li ×1 at 0.6701 0.4154 0.6014
Li ×1 at 0.3291 0.7429 0.9419
Li ×1 at 0.6730 0.2576 0.0600
Li ×1 at 0.3302 0.5870 0.3936
Li ×1 at 0.0038 0.0843 0.2691
Mn ×1 at 0.9988 0.0009 0.0000
Mn ×1 at 0.5004 0.9998 0.4998
Mn ×1 at 0.6733 0.3323 0.3323
V ×1 at 0.8322 0.6672 0.1678
V ×1 at 0.3276 0.6657 0.6678
V ×1 at 0.1678 0.3340 0.8321
P ×1 at 0.8132 0.6287 0.8652
P ×1 at 0.8429 0.7039 0.4713
P ×1 at 0.4832 0.9655 0.1955
P ×1 at 0.5149 0.0361 0.8041
P ×1 at 0.1559 0.2949 0.5267
P ×1 at 0.1892 0.3713 0.1375
O ×1 at 0.7373 0.9697 0.8962
O ×1 at 0.9739 0.6767 0.3351
O ×1 at 0.8828 0.4791 0.8653
O ×1 at 0.7733 0.8535 0.4710
O ×1 at 0.9383 0.3636 0.4323
O ×1 at 0.9383 0.2986 0.1821
O ×1 at 0.5955 0.6965 0.7718
O ×1 at 0.5941 0.6304 0.5146
O ×1 at 0.6867 0.6565 0.0018
O ×1 at 0.5488 0.8159 0.1986
O ×1 at 0.6347 0.0011 0.6686
O ×1 at 0.2639 0.9644 0.8527
O ×1 at 0.7332 0.0382 0.1469
O ×1 at 0.3635 0.9985 0.3319
O ×1 at 0.4505 0.1863 0.7996
O ×1 at 0.3120 0.3418 0.0006
O ×1 at 0.4071 0.3672 0.4821
O ×1 at 0.4100 0.3031 0.2301
O ×1 at 0.0628 0.7013 0.8214
O ×1 at 0.0582 0.6344 0.5658
O ×1 at 0.2238 0.1446 0.5301
O ×1 at 0.1205 0.5205 0.1364
O ×1 at 0.0290 0.3258 0.6623
O ×1 at 0.2594 0.0322 0.1041
F ×1 at 0.9275 0.2081 0.9293
F ×1 at 0.7560 0.1299 0.4001
F ×1 at 0.5940 0.5408 0.2658
F ×1 at 0.4041 0.4664 0.7320
F ×1 at 0.2495 0.8605 0.6034
F ×1 at 0.0712 0.7935 0.0698
Volume 171.0 Å³ per formula unit, formation energy -42.71 eV per formula unit

### Mg4LaCu
Space group P-62m (No. 189), 18 atoms in the conventional cell
Cell: a = 10.270 Å, c = 4.534 Å
La ×3 at 0.0000 0.4060 0.0000
Mg ×6 at 0.5198 0.8159 0.5000
Mg ×3 at 0.8342 0.8342 0.5000
Mg ×3 at 0.0000 0.7470 0.0000
Cu ×1 at 0.0000 0.0000 0.0000
Cu ×2 at 0.6667 0.3333 0.0000
Volume 138.0 Å³ per formula unit, formation energy -0.85 eV per formula unit